Relaxed crystal structure (calculated, ±0.007 eV/atom)

### In
Space group P6_3/mmc (No. 194), 4 atoms in the conventional cell
Cell: a = 3.296 Å, c = 10.830 Å
In ×2 at 0.0000 0.0000 0.0000; neighbours 12 In at 3.30 Å
In ×2 at 0.3333 0.6667 0.2500; neighbours 12 In at 3.30 Å
Volume 25.5 Å³ per formula unit, formation energy 0.003 eV/atom